## Relaxed crystal structures (computed, machine-learned potential, ±0.9 kcal/mol per atom)

### ScVO3
Space group Pm (No. 6), 5 atoms in the conventional cell
Cell: a = 4.019 Å, b = 3.238 Å, c = 5.227 Å, β = 110.16 °
Sc ×1 at 0.8565 0.0000 0.1999; neighbours 6 O at 2.09–2.13 Å
V ×1 at 0.5064 0.5000 0.5565; neighbours 5 O at 1.85–2.11 Å
O ×1 at 0.7273 0.5000 0.9313; neighbours 1 V at 1.85 Å, 2 Sc at 2.09 Å
O ×1 at 0.4191 0.0000 0.3305; neighbours 2 V at 1.96 Å, 2 Sc at 2.09–2.12 Å
O ×1 at 0.9908 0.5000 0.4818; neighbours 2 V at 1.97–2.11 Å, 2 Sc at 2.13 Å
Volume 63.9 Å³ per formula unit, formation energy -360 kcal/mol

---

### CdSbS2Br
Space group C2/m (No. 12), 20 atoms in the conventional cell
Cell: a = 12.839 Å, b = 3.903 Å, c = 9.623 Å, β = 91.14 °
Cd ×2 at 0.5000 0.5000 0.0000; neighbours 2 S at 2.69 Å, 4 Br at 2.73 Å
Cd ×2 at 0.0000 0.0000 0.5000; neighbours 6 S at 2.59–2.73 Å
Sb ×4 at 0.2857 0.0000 0.6891; neighbours 3 S at 2.47–2.61 Å
S ×4 at 0.4151 0.5000 0.7421; neighbours 2 Cd at 2.59–2.69 Å, 2 Sb at 2.61 Å
S ×4 at 0.3547 0.0000 0.4507; neighbours 1 Sb at 2.47 Å, 2 Cd at 2.73 Å
Br ×4 at 0.3641 0.0000 0.0764; neighbours 2 Cd at 2.73 Å
Volume 120.5 Å³ per formula unit, formation energy -74 kcal/mol

---

### ThZr2F12
Space group C2/m (No. 12), 60 atoms in the conventional cell
Cell: a = 12.510 Å, b = 10.471 Å, c = 7.827 Å, β = 128.04 °
Th ×4 at 0.0000 0.7780 0.5000; neighbours 9 F at 2.32–2.39 Å
Zr ×4 at 0.1492 0.5000 0.2744; neighbours 8 F at 2.05–2.25 Å
Zr ×4 at 0.3112 0.5000 0.9300; neighbours 7 F at 2.01–2.11 Å
F ×8 at 0.9335 0.3734 0.6342; neighbours 1 Zr at 2.06 Å, 1 Th at 2.32 Å
F ×4 at 0.2775 0.5000 0.6387; neighbours 2 Zr at 2.05–2.25 Å
F ×2 at 0.5000 0.5000 0.5000; neighbours 2 Th at 2.32 Å
F ×2 at 0.0000 0.0000 0.0000; neighbours 2 Zr at 2.07 Å
F ×4 at 0.0000 0.3883 0.0000; neighbours 2 Zr at 2.13 Å
F ×8 at 0.8172 0.6482 0.2208; neighbours 1 Zr at 2.01 Å, 1 Th at 2.39 Å
F ×4 at 0.7874 0.5000 0.9275; neighbours 2 Zr at 2.11–2.16 Å
F ×8 at 0.7118 0.6450 0.6121; neighbours 1 Zr at 2.05 Å, 1 Th at 2.36 Å
F ×8 at 0.0798 0.8603 0.8369; neighbours 1 Zr at 2.06 Å, 1 Th at 2.33 Å
Volume 201.9 Å³ per formula unit, formation energy -1425 kcal/mol

---

### MnAs2O6
Space group P-31m (No. 162), 9 atoms in the conventional cell
Cell: a = 4.781 Å, c = 4.663 Å
Mn ×1 at 0.0000 0.0000 0.0000; neighbours 6 O at 2.21 Å
As ×2 at 0.6667 0.3333 0.5000; neighbours 6 O at 1.82 Å, 3 As at 2.76 Å
O ×6 at 0.0000 0.3692 0.7162; neighbours 2 As at 1.82 Å, 1 Mn at 2.21 Å
Volume 92.3 Å³ per formula unit, formation energy -355 kcal/mol
Same arrangement of atoms: CdAs2O6, HgAs2O6, NiAs2O6, PdAs2O6

* * *

## Relaxed crystal structures (±0.05 eV/atom)

Na2CaNi2H20P4O24
Space group Fdd2 (No. 43), 424 atoms in the conventional cell
Cell: a = 11.985 Å, b = 32.334 Å, c = 10.902 Å
Na ×16 at 0.9546 0.6483 0.4658
Ca ×8 at 0.2500 0.7500 0.8735
Ni ×16 at 0.6320 0.6451 0.7330
P ×16 at 0.8951 0.6798 0.1764
P ×16 at 0.0475 0.6816 0.9772
H ×16 at 0.7883 0.7033 0.8045
H ×16 at 0.6947 0.6970 0.9073
H ×16 at 0.3223 0.5807 0.9022
H ×16 at 0.2599 0.6075 0.9979
H ×16 at 0.8670 0.7165 0.5997
H ×16 at 0.7677 0.6899 0.5501
H ×16 at 0.1042 0.7390 0.5485
H ×16 at 0.1983 0.7132 0.6091
H ×16 at 0.9716 0.7279 0.7933
H ×16 at 0.8869 0.7628 0.7620
O ×16 at 0.1397 0.6713 0.0677
O ×16 at 0.9878 0.6752 0.2699
O ×16 at 0.6006 0.6112 0.8807
O ×16 at 0.7160 0.6906 0.8225
O ×16 at 0.7460 0.6062 0.6676
O ×16 at 0.0827 0.7138 0.8855
O ×16 at 0.9491 0.7029 0.0575
O ×16 at 0.3039 0.7087 0.7163
O ×16 at 0.2919 0.6081 0.9157
O ×16 at 0.8357 0.7048 0.5247
O ×16 at 0.1375 0.7117 0.5486
O ×16 at 0.9011 0.7335 0.7503
Volume 528.1 Å³ per formula unit, formation energy −1.715 eV/atom

CrInBr3
Space group P2_1/c (No. 14), 20 atoms in the conventional cell
Cell: a = 4.084 Å, b = 14.817 Å, c = 9.319 Å, β = 93.95 °
Cr ×4 at 0.7385 0.9483 0.6585; neighbours 6 Br at 2.52–3.04 Å
In ×4 at 0.2628 0.6707 0.5407; neighbours 8 Br at 3.18–3.57 Å
Br ×4 at 0.7602 0.7063 0.2709; neighbours 1 Cr at 2.52 Å, 4 In at 3.18–3.57 Å
Br ×4 at 0.7129 0.3981 0.0310; neighbours 3 Cr at 2.57–3.04 Å, 1 In at 3.44 Å
Br ×4 at 0.2088 0.4946 0.3284; neighbours 2 Cr at 2.55–2.89 Å, 3 In at 3.27–3.43 Å
Volume 140.7 Å³ per formula unit, formation energy −0.901 eV/atom